Relaxed crystal structures (calculated, machine-learned potential, ±1.2 kcal/mol per atom)

### Sr5CaAl2O8F2
Space group Fmm2 (No. 42), 72 atoms in the conventional cell
Cell: a = 9.470 Å, b = 11.032 Å, c = 9.373 Å
Sr ×8 at 0.2500 0.2500 0.2540; neighbours 8 O at 2.74–2.85 Å, 2 F at 2.76 Å
Sr ×4 at 0.5000 0.0000 0.6642; neighbours 6 O at 2.43–2.63 Å, 2 F at 2.55 Å
Sr ×8 at 0.3325 0.5000 0.5000; neighbours 6 O at 2.43–2.66 Å, 2 F at 2.46 Å
Ca ×4 at 0.0000 0.5000 0.3272; neighbours 6 O at 2.34–2.64 Å, 2 F at 2.42 Å
Al ×8 at 0.5000 0.2498 0.0007; neighbours 4 O at 1.76–1.78 Å
O ×8 at 0.0000 0.3535 0.8571; neighbours 1 Al at 1.76 Å, 5 Sr at 2.43–2.80 Å
O ×8 at 0.0000 0.3529 0.1472; neighbours 1 Al at 1.78 Å, 1 Ca at 2.34 Å, 4 Sr at 2.66–2.81 Å
O ×16 at 0.3579 0.3529 0.9970; neighbours 1 Al at 1.76 Å, 4 Sr at 2.43–2.85 Å, 1 Ca at 2.64 Å
F ×8 at 0.2444 0.0000 0.7512; neighbours 1 Ca at 2.42 Å, 5 Sr at 2.46–2.76 Å
Volume 244.8 Å³ per formula unit, formation energy -1437 kcal/mol

### Ca2PbAlF9
Space group P-1 (No. 2), 26 atoms in the conventional cell
Cell: a = 5.338 Å, b = 5.340 Å, c = 12.149 Å, α = 91.89 °, β = 100.64 °, γ = 91.59 °
Ca ×2 at 0.9595 0.2406 0.3861; neighbours 8 F at 2.28–2.43 Å
Ca ×2 at 0.5493 0.2663 0.6138; neighbours 8 F at 2.29–2.45 Å
Al ×2 at 0.7996 0.7907 0.1828; neighbours 6 F at 1.79–1.84 Å
Pb ×2 at 0.7276 0.7189 0.8951; neighbours 8 F at 2.30–2.96 Å
F ×2 at 0.1474 0.9548 0.9030; neighbours 1 Al at 1.79 Å, 2 Pb at 2.52–2.92 Å
F ×2 at 0.2543 0.4513 0.7234; neighbours 1 Al at 1.80 Å, 2 Ca at 2.34–2.45 Å
F ×2 at 0.6319 0.9990 0.2661; neighbours 1 Al at 1.84 Å, 2 Ca at 2.38 Å, 1 Pb at 2.96 Å
F ×2 at 0.9623 0.5891 0.1002; neighbours 1 Al at 1.79 Å, 2 Pb at 2.36–2.70 Å
F ×2 at 0.0871 0.8893 0.2796; neighbours 1 Al at 1.81 Å, 2 Ca at 2.32–2.43 Å
F ×2 at 0.5029 0.6982 0.0947; neighbours 1 Al at 1.79 Å, 2 Pb at 2.53–2.90 Å
F ×2 at 0.7483 0.9927 0.4989; neighbours 4 Ca at 2.29–2.39 Å
F ×2 at 0.7495 0.4891 0.4952; neighbours 4 Ca at 2.29–2.34 Å
F ×2 at 0.7437 0.6140 0.7114; neighbours 2 Ca at 2.28 Å, 1 Pb at 2.30 Å
Volume 170.0 Å³ per formula unit, formation energy -1116 kcal/mol

### CaFe4Al8
Space group I4/mmm (No. 139), 26 atoms in the conventional cell
Cell: a = 8.724 Å, c = 5.049 Å
Ca ×2 at 0.5000 0.5000 0.5000; neighbours 12 Al at 2.96–3.20 Å, 8 Fe at 3.33 Å
Al ×8 at 0.5000 0.8389 0.5000; neighbours 4 Fe at 2.64 Å, 5 Al at 2.71–2.81 Å, 1 Ca at 2.96 Å
Al ×8 at 0.5000 0.2744 0.0000; neighbours 4 Fe at 2.53 Å, 6 Al at 2.71–2.78 Å, 2 Ca at 3.20 Å
Fe ×8 at 0.7500 0.7500 0.2500; neighbours 2 Fe at 2.52 Å, 8 Al at 2.53–2.64 Å, 2 Ca at 3.33 Å
Volume 192.2 Å³ per formula unit, formation energy -90 kcal/mol

### Ca8Al9Fe3H4Si12O52
Space group Pm (No. 6), 88 atoms in the conventional cell
Cell: a = 10.200 Å, b = 5.606 Å, c = 16.049 Å, β = 98.30 °
Ca: neighbours 9 to 10 O at 2.23–3.05 Å
Al: neighbours 6 O at 1.78–2.17 Å
Fe: neighbours 6 O at 1.88–2.23 Å
Si: neighbours 4 O at 1.56–1.67 Å
H: neighbours 1 O at 0.97 Å
O: neighbours 0 to 2 Si at 1.56–1.67 Å, 0 to 3 Al at 1.78–2.17 Å, 0 to 2 Ca at 2.23–3.05 Å, 0 to 1 Fe at 1.88–2.23 Å, 0 to 1 H at 0.97 Å
Volume 908.1 Å³ per formula unit, formation energy -6340 kcal/mol

### Ca4Al5FeH2Si6O26
Space group Pm (No. 6), 44 atoms in the conventional cell
Cell: a = 8.857 Å, b = 5.587 Å, c = 10.102 Å, β = 115.35 °
Ca ×1 at 0.2375 0.0000 0.8443; neighbours 9 O at 2.27–2.99 Å
Ca ×1 at 0.7553 0.5000 0.1503; neighbours 9 O at 2.29–2.96 Å
Ca ×1 at 0.3912 0.0000 0.5745; neighbours 10 O at 2.25–3.04 Å
Ca ×1 at 0.6092 0.5000 0.4266; neighbours 10 O at 2.25–2.99 Å
Al ×2 at 0.9967 0.2503 0.9983; neighbours 6 O at 1.84–1.94 Å
Al ×2 at 0.0018 0.2508 0.5006; neighbours 6 O at 1.85–1.92 Å
Al ×1 at 0.7110 0.5000 0.7756; neighbours 6 O at 1.78–2.16 Å
Fe ×1 at 0.2912 0.0000 0.2221; neighbours 6 O at 1.89–2.21 Å
Si ×1 at 0.3234 0.5000 0.7260; neighbours 4 O at 1.59–1.63 Å
Si ×1 at 0.6858 0.0000 0.2765; neighbours 4 O at 1.59–1.63 Å
Si ×1 at 0.8162 0.0000 0.6830; neighbours 4 O at 1.62–1.66 Å
Si ×1 at 0.1819 0.5000 0.3176; neighbours 4 O at 1.62–1.67 Å
Si ×1 at 0.6587 0.0000 0.9495; neighbours 4 O at 1.56–1.65 Å
Si ×1 at 0.3378 0.5000 0.0476; neighbours 4 O at 1.57–1.65 Å
H ×1 at 0.9487 0.5000 0.6791; neighbours 1 O at 0.97 Å
H ×1 at 0.0513 0.0000 0.3221; neighbours 1 O at 0.97 Å
O ×1 at 0.4807 0.0000 0.8191; neighbours 1 Si at 1.56 Å, 2 Ca at 2.25–2.27 Å
O ×1 at 0.5136 0.5000 0.1817; neighbours 1 Si at 1.57 Å, 2 Ca at 2.25–2.29 Å
O ×2 at 0.6997 0.2374 0.6493; neighbours 1 Si at 1.62 Å, 1 Al at 1.92 Å, 2 Ca at 2.51–2.83 Å
O ×2 at 0.3032 0.7319 0.3567; neighbours 1 Si at 1.62 Å, 1 Fe at 1.99 Å, 2 Ca at 2.49–2.81 Å
O ×2 at 0.7617 0.2479 0.9523; neighbours 1 Si at 1.65 Å, 2 Al at 1.93–2.16 Å, 1 Ca at 2.47 Å
O ×2 at 0.2304 0.7445 0.0396; neighbours 1 Si at 1.65 Å, 1 Al at 1.93 Å, 1 Fe at 2.21 Å, 1 Ca at 2.46 Å
O ×1 at 0.9411 0.5000 0.8673; neighbours 3 Al at 1.84 Å
O ×1 at 0.0455 0.0000 0.1286; neighbours 2 Al at 1.84 Å, 1 Fe at 1.97 Å
O ×1 at 0.3712 0.5000 0.9009; neighbours 2 Si at 1.63 Å, 2 Ca at 2.99 Å
O ×1 at 0.6328 0.0000 0.1006; neighbours 2 Si at 1.63 Å, 2 Ca at 2.96 Å
O ×1 at 0.4889 0.5000 0.7016; neighbours 1 Si at 1.59 Å, 1 Al at 1.78 Å, 2 Ca at 3.04 Å
O ×1 at 0.5267 0.0000 0.3113; neighbours 1 Si at 1.59 Å, 1 Fe at 1.89 Å, 2 Ca at 2.99 Å
O ×1 at 0.9593 0.0000 0.8557; neighbours 1 Si at 1.66 Å, 2 Al at 1.93 Å, 1 Ca at 2.52 Å
O ×1 at 0.0392 0.5000 0.1440; neighbours 1 Si at 1.67 Å, 2 Al at 1.94 Å, 1 Ca at 2.54 Å
O ×1 at 0.9367 0.0000 0.5962; neighbours 1 Si at 1.65 Å, 2 Al at 1.92 Å, 1 Ca at 2.77 Å
O ×1 at 0.0638 0.5000 0.4050; neighbours 1 Si at 1.63 Å, 2 Al at 1.90 Å, 1 Ca at 2.84 Å
O ×1 at 0.9217 0.5000 0.5751; neighbours 1 H at 0.97 Å, 2 Al at 1.86 Å, 1 Ca at 2.52 Å
O ×1 at 0.0810 0.0000 0.4266; neighbours 1 H at 0.97 Å, 2 Al at 1.86 Å, 1 Ca at 2.50 Å
O ×2 at 0.2108 0.2641 0.6570; neighbours 1 Si at 1.62 Å, 1 Al at 1.85 Å, 2 Ca at 2.33–2.56 Å
O ×2 at 0.7950 0.7614 0.3421; neighbours 1 Si at 1.61 Å, 1 Al at 1.85 Å, 2 Ca at 2.33–2.60 Å
Volume 451.8 Å³ per formula unit, formation energy -3221 kcal/mol

### Ca3AlFeHf2SiO12
Space group I-42d (No. 122), 160 atoms in the conventional cell
Cell: a = 12.528 Å, c = 12.365 Å
Ca ×8 at 0.8737 0.2500 0.6250; neighbours 8 O at 2.38–2.69 Å
Ca ×8 at 0.2500 0.6231 0.3750; neighbours 8 O at 2.36–2.63 Å
Ca ×8 at 0.5000 0.0000 0.0000; neighbours 8 O at 2.43–2.54 Å
Hf ×16 at 0.4997 0.7481 0.3753; neighbours 6 O at 2.05–2.12 Å
Al ×8 at 0.3745 0.7500 0.6250; neighbours 4 O at 1.77 Å
Fe ×8 at 0.1257 0.2500 0.6250; neighbours 4 O at 1.87 Å
Si ×4 at 0.0000 0.0000 0.5000; neighbours 4 O at 1.64 Å
Si ×4 at 0.0000 0.5000 0.2500; neighbours 4 O at 1.64 Å
O ×16 at 0.0270 0.1898 0.7217; neighbours 1 Fe at 1.88 Å, 1 Hf at 2.06 Å, 2 Ca at 2.38–2.43 Å
O ×16 at 0.6525 0.2751 0.9300; neighbours 1 Fe at 1.87 Å, 1 Hf at 2.05 Å, 2 Ca at 2.36–2.45 Å
O ×16 at 0.9530 0.4087 0.3318; neighbours 1 Si at 1.64 Å, 1 Hf at 2.12 Å, 2 Ca at 2.45–2.63 Å
O ×16 at 0.4660 0.8020 0.5287; neighbours 1 Al at 1.78 Å, 1 Hf at 2.06 Å, 2 Ca at 2.39–2.54 Å
O ×16 at 0.3472 0.2165 0.8268; neighbours 1 Al at 1.77 Å, 1 Hf at 2.05 Å, 2 Ca at 2.39–2.56 Å
O ×16 at 0.0425 0.0943 0.4189; neighbours 1 Si at 1.64 Å, 1 Hf at 2.12 Å, 2 Ca at 2.46–2.69 Å
Volume 242.6 Å³ per formula unit, formation energy -1563 kcal/mol

* * *

Relaxed crystal structures (±5 kJ/mol per atom)

CaAl2Ge2
Space group P-3m1 (No. 164), 5 atoms in the conventional cell
Cell: a = 4.162 Å, c = 7.131 Å
Ca ×1 at 0.0000 0.0000 0.0000; neighbours 6 Ge at 3.04 Å, 6 Al at 3.57 Å, 6 Ca at 4.16 Å
Al ×2 at 0.6667 0.3333 0.3712; neighbours 4 Ge at 2.53–2.63 Å, 3 Al at 3.02 Å, 3 Ca at 3.57 Å
Ge ×2 at 0.3333 0.6667 0.2601; neighbours 4 Al at 2.53–2.63 Å, 3 Ca at 3.04 Å
Volume 107.0 Å³ per formula unit, formation energy -212 kJ/mol

---

Ca3Al2Ge3
Space group Pnma (No. 62), 32 atoms in the conventional cell
Cell: a = 11.342 Å, b = 4.328 Å, c = 14.711 Å
Ca ×4 at 0.3944 0.7500 0.5660; neighbours 6 Ge at 3.03–3.45 Å, 5 Al at 3.04–3.30 Å, 7 Ca at 3.69–4.33 Å
Ca ×4 at 0.1043 0.7500 0.4372; neighbours 5 Ge at 3.00–3.44 Å, 3 Al at 3.26–3.39 Å, 8 Ca at 3.70–4.33 Å
Ca ×4 at 0.8780 0.2500 0.2969; neighbours 6 Ge at 2.98–3.23 Å, 3 Al at 3.14–3.44 Å, 7 Ca at 3.69–4.33 Å
Al ×4 at 0.3575 0.2500 0.7087; neighbours 4 Ge at 2.54–2.76 Å, 5 Ca at 3.04–3.44 Å
Al ×4 at 0.1838 0.7500 0.9114; neighbours 4 Ge at 2.59–2.63 Å, 6 Ca at 3.14–3.30 Å
Ge ×4 at 0.4293 0.7500 0.3616; neighbours 3 Al at 2.62 Å, 5 Ca at 3.03–3.23 Å
Ge ×4 at 0.3595 0.7500 0.7992; neighbours 3 Al at 2.54–2.59 Å, 5 Ca at 2.98–3.45 Å
Ge ×4 at 0.8006 0.7500 0.4340; neighbours 2 Al at 2.63–2.76 Å, 7 Ca at 3.07–3.44 Å
Volume 180.5 Å³ per formula unit, formation energy -445 kJ/mol

---

Ca3Al2Ge2
Space group Immm (No. 71), 14 atoms in the conventional cell
Cell: a = 4.097 Å, b = 4.555 Å, c = 18.463 Å
Ca ×2 at 0.5000 0.0000 0.5000; neighbours 8 Al at 3.31 Å, 4 Ge at 3.53 Å, 6 Ca at 4.00–4.10 Å
Ca ×4 at 0.0000 0.0000 0.6863; neighbours 5 Ge at 3.10–3.15 Å, 2 Al at 3.16 Å, 8 Ca at 3.86–4.10 Å
Al ×4 at 0.5000 0.0000 0.9323; neighbours 1 Al at 2.50 Å, 2 Ge at 2.51 Å, 6 Ca at 3.16–3.31 Å
Ge ×4 at 0.0000 0.0000 0.8541; neighbours 2 Al at 2.51 Å, 7 Ca at 3.10–3.53 Å
Volume 172.3 Å³ per formula unit, formation energy -368 kJ/mol

---

Ca3Al2Ge3O12
Space group Ia-3d (No. 230), 160 atoms in the conventional cell
Cell: a = 12.072 Å
Ca ×24 at 0.1250 0.0000 0.2500; neighbours 8 O at 2.35–2.49 Å
Al ×16 at 0.0000 0.0000 0.0000; neighbours 6 O at 1.92 Å
Ge ×24 at 0.8750 0.5000 0.7500; neighbours 4 O at 1.76 Å
O ×96 at 0.6023 0.7021 0.7833; neighbours 1 Ge at 1.76 Å, 1 Al at 1.92 Å, 2 Ca at 2.35–2.49 Å
Volume 219.9 Å³ per formula unit, formation energy -5673 kJ/mol

---

CaAlH5
Space group P2_1/c (No. 14), 56 atoms in the conventional cell
Cell: a = 10.827 Å, b = 6.659 Å, c = 12.293 Å, β = 120.34 °
Ca ×4 at 0.3220 0.6305 0.8553; neighbours 8 H at 2.19–2.62 Å
Ca ×4 at 0.9434 0.8807 0.2564; neighbours 7 H at 2.18–2.38 Å
Al ×4 at 0.2238 0.8834 0.5870; neighbours 4 H at 1.60 Å
Al ×4 at 0.6272 0.6501 0.4918; neighbours 4 H at 1.61–1.65 Å
H ×4 at 0.4854 0.3140 0.6556; neighbours 1 Al at 1.61 Å, 1 Ca at 2.48 Å
H ×4 at 0.2055 0.1832 0.9616; neighbours 1 Al at 1.62 Å, 1 Ca at 2.37 Å
H ×4 at 0.7713 0.9453 0.3177; neighbours 1 Al at 1.62 Å, 1 Ca at 2.38 Å
H ×4 at 0.6663 0.4415 0.9600; neighbours 1 Al at 1.61 Å, 1 Ca at 2.26 Å
H ×4 at 0.8753 0.1937 0.2161; neighbours 3 Ca at 2.18–2.20 Å
H ×4 at 0.5739 0.8200 0.5573; neighbours 1 Al at 1.65 Å, 2 Ca at 2.34–2.62 Å
H ×4 at 0.6213 0.4312 0.5446; neighbours 1 Al at 1.61 Å, 1 Ca at 2.27 Å
H ×4 at 0.1293 0.0646 0.2681; neighbours 3 Ca at 2.21–2.30 Å
H ×4 at 0.0651 0.6424 0.9688; neighbours 1 Al at 1.60 Å, 1 Ca at 2.26 Å
H ×4 at 0.2746 0.6683 0.6568; neighbours 1 Al at 1.62 Å, 1 Ca at 2.24 Å
Volume 95.6 Å³ per formula unit, formation energy -178 kJ/mol

---

CaAl2H8
Space group P-3 (No. 147), 99 atoms in the conventional cell
Cell: a = 15.642 Å, c = 5.850 Å
Ca ×2 at 0.3333 0.6667 0.5078; neighbours 6 H at 2.18 Å
Ca ×1 at 0.0000 0.0000 0.0000; neighbours 6 H at 2.17 Å
Ca ×6 at 0.3347 0.3335 0.2500; neighbours 9 H at 2.27–2.30 Å
Al ×6 at 0.1008 0.5014 0.2517; neighbours 4 H at 1.60–1.62 Å
Al ×6 at 0.0673 0.2355 0.2614; neighbours 4 H at 1.60–1.62 Å
Al ×6 at 0.4332 0.1656 0.2352; neighbours 4 H at 1.60–1.62 Å
H ×6 at 0.0563 0.1281 0.2213; neighbours 1 Al at 1.62 Å, 1 Ca at 2.17 Å
H ×6 at 0.0142 0.5273 0.2694; neighbours 1 Al at 1.60 Å, 1 Ca at 2.29 Å
H ×6 at 0.4385 0.1109 0.0075; neighbours 1 Al at 1.61 Å, 1 Ca at 2.27 Å
H ×6 at 0.0997 0.4504 0.0131; neighbours 1 Al at 1.60 Å, 1 Ca at 2.29 Å
H ×6 at 0.5409 0.2634 0.2610; neighbours 1 Al at 1.62 Å, 1 Ca at 2.18 Å
H ×6 at 0.1812 0.3192 0.2515; neighbours 1 Al at 1.60 Å, 1 Ca at 2.30 Å
H ×6 at 0.0040 0.2496 0.0625; neighbours 1 Al at 1.61 Å, 1 Ca at 2.28 Å
H ×6 at 0.0966 0.4305 0.4578; neighbours 1 Al at 1.62 Å, 1 Ca at 2.27 Å
H ×6 at 0.4203 0.0972 0.4524; neighbours 1 Al at 1.61 Å, 1 Ca at 2.27 Å
H ×6 at 0.0164 0.2299 0.5035; neighbours 1 Al at 1.61 Å, 1 Ca at 2.28 Å
H ×6 at 0.2078 0.6003 0.2743; neighbours 1 Al at 1.62 Å, 1 Ca at 2.18 Å
H ×6 at 0.3490 0.1950 0.2274; neighbours 1 Al at 1.60 Å, 1 Ca at 2.29 Å
Volume 137.7 Å³ per formula unit, formation energy -234 kJ/mol